## Relaxed crystal structures (computed, ±0.05 eV per atom)

ErRh2B2C
Space group I4/mmm (No. 139), 12 atoms in the conventional cell
Cell: a = 3.745 Å, c = 10.274 Å
Er ×2 at 0.0000 0.0000 0.0000; neighbours 4 C at 2.65 Å, 8 B at 3.04 Å, 8 Rh at 3.18 Å, 4 Er at 3.74 Å
B ×4 at 0.5000 0.5000 0.8551; neighbours 1 C at 1.49 Å, 4 Rh at 2.16 Å, 4 Er at 3.04 Å
Rh ×4 at 0.0000 0.5000 0.7500; neighbours 4 B at 2.16 Å, 4 Rh at 2.65 Å, 4 Er at 3.18 Å
C ×2 at 0.0000 0.0000 0.5000; neighbours 2 B at 1.49 Å, 4 Er at 2.65 Å
Volume 72.0 Å³ per formula unit, formation energy -3.58 eV per formula unit
Same arrangement of atoms: TbRh2B2C, DyRh2B2C, CeNi2B2C, LaPt2B2C

---

Pt5TlP
Space group P4/mmm (No. 123), 7 atoms in the conventional cell
Cell: a = 3.942 Å, c = 7.079 Å
Tl ×1 at 0.0000 0.0000 0.0000; neighbours 12 Pt at 2.79–2.91 Å
P ×1 at 0.5000 0.5000 0.5000; neighbours 8 Pt at 2.42 Å
Pt ×4 at 0.5000 0.0000 0.3021; neighbours 2 P at 2.42 Å, 7 Pt at 2.79–2.91 Å, 2 Tl at 2.91 Å
Pt ×1 at 0.5000 0.5000 0.0000; neighbours 4 Tl at 2.79 Å, 8 Pt at 2.91 Å
Volume 110.0 Å³ per formula unit, formation energy -1.71 eV per formula unit
Same arrangement of atoms: Pt5SnP, Pt5CdP, Pt5SiPb, Pd5InP

---

MgCu2TeO12
Space group P1 (No. 1), 16 atoms in the conventional cell
Cell: a = 5.287 Å, b = 5.459 Å, c = 7.175 Å, α = 70.03 °, β = 77.87 °, γ = 69.37 °
Mg ×1 at 0.9733 0.0216 0.5057; neighbours 7 O at 1.95–2.36 Å
Cu ×1 at 0.3262 0.3382 0.0262; neighbours 4 O at 1.94–2.12 Å
Cu ×1 at 0.6253 0.7308 0.9675; neighbours 4 O at 1.96–2.02 Å
Te ×1 at 0.9764 0.0310 0.0013; neighbours 6 O at 1.88–1.98 Å
O ×1 at 0.6007 0.3771 0.5524; neighbours 1 O at 1.21 Å, 1 Mg at 2.29 Å
O ×1 at 0.5467 0.4933 0.3820; neighbours 1 O at 1.21 Å
O ×1 at 0.3967 0.8787 0.5848; neighbours 1 O at 1.21 Å, 1 Mg at 2.22 Å
O ×1 at 0.5814 0.9527 0.4770; neighbours 1 O at 1.21 Å, 1 Mg at 2.29 Å
O ×1 at 0.0384 0.5728 0.5520; neighbours 1 O at 1.20 Å, 1 Mg at 2.26 Å
O ×1 at 0.0755 0.4312 0.4461; neighbours 1 O at 1.20 Å, 1 Mg at 2.36 Å
O ×1 at 0.6918 0.3833 0.9116; neighbours 2 Cu at 1.97–2.00 Å, 1 Te at 1.97 Å
O ×1 at 0.2642 0.6803 0.0833; neighbours 2 Cu at 1.95–1.99 Å, 1 Te at 1.97 Å
O ×1 at 0.2587 0.1702 0.8498; neighbours 1 Te at 1.88 Å, 1 Cu at 1.94 Å
O ×1 at 0.6918 0.8941 0.1496; neighbours 1 Te at 1.88 Å, 1 Cu at 1.96 Å
O ×1 at 0.9102 0.9015 0.7955; neighbours 1 Mg at 1.95 Å, 1 Te at 1.98 Å, 1 Cu at 2.02 Å
O ×1 at 0.0426 0.1434 0.2153; neighbours 1 Mg at 1.96 Å, 1 Te at 1.97 Å, 1 Cu at 2.12 Å
Volume 181.2 Å³ per formula unit, formation energy -10.23 eV per formula unit

---

MgH16P2O10
Space group I4_1/acd (No. 142), 232 atoms in the conventional cell, origin choice 2
Cell: a = 10.310 Å, c = 20.246 Å
Mg ×8 at 0.5000 0.2500 0.8750; neighbours 6 O at 2.05 Å
P ×16 at 0.7591 0.5000 0.7500; neighbours 2 H at 1.40 Å, 2 O at 1.52 Å
H ×32 at 0.8240 0.9241 0.7117; neighbours 1 P at 1.40 Å
H ×32 at 0.2460 0.1929 0.4006; neighbours 1 O at 0.98 Å
H ×32 at 0.4443 0.3038 0.7456; neighbours 1 O at 0.98 Å
H ×32 at 0.7478 0.8045 0.8461; neighbours 1 O at 0.98 Å
O ×32 at 0.6626 0.9125 0.7951; neighbours 1 P at 1.52 Å
O ×32 at 0.1987 0.2453 0.6280; neighbours 2 H at 0.98 Å, 1 Mg at 2.05 Å
O ×16 at 0.0000 0.2500 0.5233; neighbours 2 H at 0.98 Å, 1 Mg at 2.06 Å
Volume 269.0 Å³ per formula unit, formation energy -37.70 eV per formula unit
Same arrangement of atoms: CoH16P2O10

* * *

## Relaxed crystal structures (±0.07 eV/atom)

### U3Sn7
Space group Cmmm (No. 65), 20 atoms in the conventional cell
Cell: a = 4.451 Å, b = 24.577 Å, c = 4.534 Å
U ×4 at 0.0000 0.6870 0.5000; neighbours 10 Sn at 3.16–3.43 Å, 7 U at 3.81–4.60 Å
U ×2 at 0.5000 0.0000 0.5000; neighbours 12 Sn at 3.18–3.28 Å, 6 U at 4.45–4.60 Å
Sn ×4 at 0.0000 0.5966 0.0000; neighbours 4 U at 3.17–3.28 Å, 6 Sn at 3.18–3.25 Å
Sn ×4 at 0.0000 0.7920 0.0000; neighbours 2 Sn at 3.04 Å, 6 U at 3.22–3.43 Å
Sn ×4 at 0.0000 0.9042 0.5000; neighbours 4 U at 3.16–3.24 Å, 6 Sn at 3.18–3.27 Å
Sn ×2 at 0.0000 0.0000 0.0000; neighbours 4 U at 3.18 Å, 8 Sn at 3.25 Å
Volume 248.0 Å³ per formula unit, formation energy -0.362 eV/atom

### YCuIn
Space group P-62m (No. 189), 9 atoms in the conventional cell
Cell: a = 7.404 Å, c = 3.889 Å
Y ×3 at 0.4099 0.0000 0.0000; neighbours 5 Cu at 2.97–3.03 Å, 6 In at 3.15–3.29 Å, 6 Y at 3.88 Å
In ×3 at 0.7453 0.0000 0.5000; neighbours 4 Cu at 2.71–2.80 Å, 6 Y at 3.15–3.29 Å, 2 In at 3.27 Å
Cu ×2 at 0.3333 0.6667 0.5000; neighbours 3 In at 2.80 Å, 6 Y at 2.97 Å
Cu ×1 at 0.0000 0.0000 0.0000; neighbours 6 In at 2.71 Å, 3 Y at 3.03 Å
Volume 61.5 Å³ per formula unit, formation energy -0.520 eV/atom
Same arrangement of atoms: GdPdTl, LuPdSn, LuNiAl, UPtSn